WN polymorphs (computed, from a machine-learned potential, ±7 meV/atom)

A) R3m, 23.1 Å³ per formula unit, energy above the lowest 79 meV/atom
   W: 4 N at 1.97–2.07 Å, 6 W at 2.89 Å
   N: 4 W at 1.97–2.07 Å
B) Pmmn, 20.0 Å³ per formula unit, energy above the lowest 92 meV/atom
   W: 6 N at 2.14–2.22 Å, 6 W at 2.77–2.84 Å
   N: 6 W at 2.14–2.22 Å
C) Fm-3m, 20.2 Å³ per formula unit, energy above the lowest 405 meV/atom
   W: 6 N at 2.16 Å
   N: 6 W at 2.16 Å
D) P-6m2, 20.2 Å³ per formula unit, energy above the lowest 0 meV/atom
   W: 6 N at 2.19 Å, 8 W at 2.85–2.88 Å
   N: 6 W at 2.19 Å
E) P6_3mc, 23.1 Å³ per formula unit, energy above the lowest 76 meV/atom
   W: 4 N at 1.97–2.07 Å, 6 W at 2.89 Å
   N: 4 W at 1.97–2.07 Å

Isostructural Na2XWPO8, X = Dy, Ho, Er, Tm and Lu, Ibca (No. 73) (±0.03 eV/atom)

| compound | a (Å) | b (Å) | c (Å) | volume per formula unit (Å³) | X–O distance (Å) | formation energy (eV/atom) |
| --- | --- | --- | --- | --- | --- | --- |
| Na2DyWPO8 | 6.895 | 12.113 | 17.869 | 186.5 | 2.28 | -2.787 |
| Na2HoWPO8 | 6.866 | 12.068 | 17.890 | 185.3 | 2.26 | -2.792 |
| Na2ErWPO8 | 6.840 | 12.037 | 17.895 | 184.2 | 2.25 | -2.797 |
| Na2TmWPO8 | 6.810 | 12.004 | 17.905 | 183.0 | 2.24 | -2.794 |
| Na2LuWPO8 | 6.753 | 11.939 | 17.926 | 180.6 | 2.21 | -2.790 |

Na3W4O12 polymorphs (±3 kcal/mol)

a) Im-3, 224.3 Å³ per formula unit, energy above the lowest 0.0 kcal/mol
   Na: 12 O at 2.49–2.92 Å
   W: 6 O at 1.93 Å
   O: 2 W at 1.93 Å, 3 Na at 2.49–2.92 Å

b) Cm, 224.7 Å³ per formula unit, energy above the lowest 0.7 kcal/mol
   Na: 12 O at 2.47–2.98 Å
   W: 6 O at 1.90–1.95 Å
   O: 2 W at 1.90–1.95 Å, 2 to 4 Na at 2.47–2.98 Å

c) Im-3m, 227.3 Å³ per formula unit, energy above the lowest 1.0 kcal/mol
   Na: 12 O at 2.69–2.72 Å
   W: 6 O at 1.92 Å
   O: 2 W at 1.92 Å, 3 Na at 2.69–2.72 Å

Na2W2O5 polymorphs (±1.4 kcal/mol)

a) Cm, 114.3 Å³ per formula unit, energy above the lowest 0.0 kcal/mol
   Na: 8 to 9 O at 2.23–2.96 Å
   W: 4 to 6 O at 1.88–2.10 Å, 0 to 1 W at 2.43 Å
   O: 2 W at 1.88–2.10 Å, 2 to 4 Na at 2.23–2.96 Å
b) Ima2, 114.1 Å³ per formula unit, energy above the lowest 0.9 kcal/mol
   Na: 9 O at 2.30–3.03 Å
   W: 4 to 6 O at 1.87–2.03 Å
   O: 2 W at 1.87–2.03 Å, 2 to 4 Na at 2.30–3.03 Å

NaMg14WO16 polymorphs (±20 kJ/mol)

A) P4/mmm, 303.1 Å³ per formula unit, relative energy 11.9 kJ/mol
   Na: 6 O at 2.11–2.24 Å
   Mg: 6 O at 1.99–2.20 Å
   W: 6 O at 2.11 Å
   O: 4 to 6 Mg at 1.99–2.20 Å, 0 to 2 Na at 2.11–2.24 Å, 0 to 2 W at 2.11 Å

B) Pmmm, 303.2 Å³ per formula unit, relative energy 0.0 kJ/mol
   Na: 6 O at 2.11–2.24 Å
   Mg: 6 O at 1.99–2.25 Å
   W: 6 O at 2.07–2.14 Å
   O: 4 to 6 Mg at 1.99–2.25 Å, 0 to 2 Na at 2.11–2.24 Å, 0 to 2 W at 2.07–2.14 Å

NaMg6W polymorphs (±7 meV/atom)

a) P4/mmm, 168.3 Å³ per formula unit, relative energy 0 meV/atom
   Na: 12 Mg at 3.09–3.23 Å
   Mg: 2 Na at 3.09 Å, 2 W at 3.09 Å, 8 Mg at 3.11 Å
   Mg: 8 Mg at 2.84–3.35 Å, 2 W at 2.98 Å, 2 Na at 3.23 Å
   W: 12 Mg at 2.98–3.09 Å

b) P-6m2, 165.6 Å³ per formula unit, relative energy 12 meV/atom
   Na: 12 Mg at 3.08–3.10 Å
   Mg: 8 Mg at 2.87–3.33 Å, 2 W at 2.99 Å, 2 Na at 3.10 Å
   Mg: 8 Mg at 3.05–3.15 Å, 2 Na at 3.08 Å, 2 W at 3.10 Å
   W: 12 Mg at 2.99–3.10 Å